Relaxed crystal structures (calculated, machine-learned potential, ±5 kJ/mol per atom)

Mg16PdAl12
Space group R3m (No. 160), 87 atoms in the conventional cell
Cell: a = 14.575 Å, c = 9.187 Å
Mg ×3 at 0.3333 0.6667 0.6741
Mg ×9 at 0.0629 0.5315 0.2138
Mg ×9 at 0.9008 0.4504 0.4478
Mg ×9 at 0.5146 0.7573 0.1813
Mg ×18 at 0.6919 0.7081 0.3016
Al ×9 at 0.7430 0.8715 0.0580
Al ×9 at 0.2064 0.6032 0.9554
Al ×18 at 0.5158 0.6667 0.4814
Pd ×3 at 0.3333 0.6667 0.3919
Volume 563.4 Å³ per formula unit, formation energy -193 kJ/mol

---

Ba2SrIr3O9
Space group P1 (No. 1), 60 atoms in the conventional cell
Cell: a = 5.645 Å, b = 5.674 Å, c = 29.237 Å, α = 89.88 °, β = 90.00 °, γ = 60.17 °
Ba ×1 at 0.3274 0.3450 0.1677
Ba ×1 at 0.3276 0.3434 0.8336
Ba ×1 at 0.9731 0.0558 0.4164
Ba ×1 at 0.9764 0.0427 0.0820
Ba ×1 at 0.9805 0.0403 0.7484
Ba ×1 at 0.0274 0.9477 0.5836
Ba ×1 at 0.0222 0.9571 0.2513
Ba ×1 at 0.0215 0.9540 0.9181
Sr ×1 at 0.6714 0.6591 0.3352
Sr ×1 at 0.6687 0.6570 0.0023
Sr ×1 at 0.6735 0.6554 0.6694
Sr ×1 at 0.3279 0.3472 0.5023
Ir ×1 at 0.6429 0.7164 0.4544
Ir ×1 at 0.6463 0.7044 0.1213
Ir ×1 at 0.6490 0.7023 0.7874
Ir ×1 at 0.3101 0.3816 0.3798
Ir ×1 at 0.3139 0.3676 0.0451
Ir ×1 at 0.3185 0.3644 0.7108
Ir ×1 at 0.3514 0.2989 0.2891
Ir ×1 at 0.3511 0.2948 0.9549
Ir ×1 at 0.3584 0.2853 0.6202
Ir ×1 at 0.6893 0.6240 0.5456
Ir ×1 at 0.6832 0.6344 0.2134
Ir ×1 at 0.6831 0.6315 0.8794
O ×1 at 0.1780 0.1871 0.3386
O ×1 at 0.1767 0.1793 0.0038
O ×1 at 0.1822 0.1750 0.6697
O ×1 at 0.6367 0.1870 0.3386
O ×1 at 0.6404 0.1786 0.0039
O ×1 at 0.6445 0.1751 0.6698
O ×1 at 0.1809 0.6400 0.3259
O ×1 at 0.1814 0.6351 0.9927
O ×1 at 0.1871 0.6272 0.6579
O ×1 at 0.8193 0.8206 0.5047
O ×1 at 0.8150 0.8228 0.1709
O ×1 at 0.8158 0.8204 0.8373
O ×1 at 0.3626 0.8206 0.5047
O ×1 at 0.3615 0.8224 0.1713
O ×1 at 0.3626 0.8203 0.8370
O ×1 at 0.8147 0.3728 0.4909
O ×1 at 0.8148 0.3702 0.1599
O ×1 at 0.8155 0.3680 0.8258
O ×1 at 0.4556 0.6060 0.4081
O ×1 at 0.4619 0.5839 0.0757
O ×1 at 0.4657 0.5820 0.7415
O ×1 at 0.9405 0.6058 0.4081
O ×1 at 0.9477 0.5855 0.0751
O ×1 at 0.9542 0.5817 0.7417
O ×1 at 0.4486 0.1053 0.4306
O ×1 at 0.4570 0.0770 0.0927
O ×1 at 0.4636 0.0746 0.7586
O ×1 at 0.5457 0.3982 0.5743
O ×1 at 0.5445 0.4142 0.2454
O ×1 at 0.5436 0.4109 0.9113
O ×1 at 0.0589 0.3982 0.5742
O ×1 at 0.0431 0.4147 0.2454
O ×1 at 0.0428 0.4114 0.9113
O ×1 at 0.5444 0.9134 0.2638
O ×1 at 0.5437 0.9083 0.9301
O ×1 at 0.5537 0.8956 0.5969
Volume 203.1 Å³ per formula unit, formation energy -2589 kJ/mol

---

CdHg4C6N6S6Br4
Space group Fmm2 (No. 42), 108 atoms in the conventional cell
Cell: a = 17.809 Å, b = 23.344 Å, c = 6.234 Å
Cd ×4 at 0.5000 0.5000 0.0254
Hg ×16 at 0.8471 0.1913 0.5125
C ×16 at 0.8691 0.4252 0.2262
C ×8 at 0.5000 0.1128 0.8727
S ×16 at 0.8060 0.4064 0.0403
S ×8 at 0.0000 0.1762 0.4940
Br ×16 at 0.6527 0.2986 0.0210
N ×8 at 0.5000 0.0682 0.7891
N ×16 at 0.9118 0.4400 0.3559
Volume 647.9 Å³ per formula unit, formation energy 160 kJ/mol